## Relaxed crystal structures (calculated, from a machine-learned potential, ±3 kJ/mol per atom)

RbSb3S5O
Space group P-1 (No. 2), 20 atoms in the conventional cell
Cell: a = 5.798 Å, b = 8.726 Å, c = 10.920 Å, α = 108.43 °, β = 97.64 °, γ = 102.64 °
Rb ×2 at 0.2058 0.1395 0.1850; neighbours 2 O at 2.76–2.85 Å, 6 S at 3.27–3.62 Å
Sb ×2 at 0.2885 0.6091 0.4460; neighbours 3 S at 2.42–2.86 Å
Sb ×2 at 0.7795 0.6263 0.1034; neighbours 3 S at 2.42–2.60 Å
Sb ×2 at 0.7232 0.0391 0.4044; neighbours 2 S at 2.47–2.52 Å
S ×2 at 0.2920 0.8831 0.3549; neighbours 3 Sb at 2.47–2.86 Å, 1 Rb at 3.40 Å
S ×2 at 0.3686 0.4937 0.1342; neighbours 2 Sb at 2.42–2.53 Å, 1 Rb at 3.27 Å
S ×2 at 0.7198 0.6452 0.4641; neighbours 2 Sb at 2.42–2.69 Å, 1 Rb at 3.61 Å
S ×2 at 0.6081 0.8768 0.0988; neighbours 1 S at 2.10 Å, 1 Sb at 2.60 Å, 3 Rb at 3.39–3.62 Å
S ×2 at 0.7183 0.2539 0.0415; neighbours 1 O at 1.57 Å, 1 S at 2.10 Å
O ×2 at 0.0750 0.8051 0.0233; neighbours 1 S at 1.57 Å, 2 Rb at 2.76–2.85 Å
Volume 249.5 Å³ per formula unit, formation energy -446 kJ/mol

RbSb3S5O
Space group P-1 (No. 2), 20 atoms in the conventional cell
Cell: a = 5.939 Å, b = 8.753 Å, c = 11.037 Å, α = 106.25 °, β = 96.53 °, γ = 105.85 °
Rb ×2 at 0.2468 0.8352 0.8189; neighbours 2 O at 2.78–2.80 Å, 5 S at 3.26–3.90 Å
Sb ×2 at 0.2783 0.3164 0.5212; neighbours 4 S at 2.41–2.73 Å
Sb ×2 at 0.7196 0.5472 0.9134; neighbours 3 S at 2.44–2.57 Å
Sb ×2 at 0.7541 0.1280 0.6487; neighbours 4 S at 2.45–2.79 Å
S ×2 at 0.3189 0.0655 0.6089; neighbours 3 Sb at 2.45–2.79 Å, 1 Rb at 3.46 Å
S ×2 at 0.2835 0.4310 0.8566; neighbours 2 Sb at 2.44–2.49 Å, 1 Rb at 3.74 Å
S ×2 at 0.7027 0.4516 0.6028; neighbours 2 Sb at 2.41–2.73 Å, 1 Rb at 3.90 Å
S ×2 at 0.7537 0.2563 0.8986; neighbours 1 O at 1.54 Å, 2 Sb at 2.57–2.67 Å
S ×2 at 0.7260 0.8633 0.6968; neighbours 2 Sb at 2.47 Å, 2 Rb at 3.26–3.33 Å
O ×2 at 0.5331 0.1666 0.9435; neighbours 1 S at 1.54 Å, 2 Rb at 2.78–2.80 Å
Volume 259.2 Å³ per formula unit, formation energy -555 kJ/mol

Rb2SiS6O21
Space group P-3 (No. 147), 60 atoms in the conventional cell
Cell: a = 9.510 Å, c = 11.030 Å
Rb ×2 at 0.3333 0.6667 0.5688; neighbours 12 O at 3.01–3.66 Å
Rb ×2 at 0.3333 0.6667 0.1271; neighbours 9 O at 2.82–3.07 Å
Si ×2 at 0.0000 0.0000 0.7688; neighbours 6 O at 1.76 Å
S ×6 at 0.6698 0.7594 0.3400; neighbours 4 O at 1.42–1.63 Å
S ×6 at 0.6562 0.8648 0.8543; neighbours 4 O at 1.41–1.62 Å
O ×6 at 0.6742 0.0278 0.7923; neighbours 2 S at 1.62 Å, 1 Rb at 3.07 Å
O ×6 at 0.8294 0.9127 0.3269; neighbours 1 S at 1.50 Å, 1 Si at 1.76 Å
O ×6 at 0.8304 0.9079 0.8656; neighbours 1 S at 1.50 Å, 1 Si at 1.76 Å
O ×6 at 0.5401 0.7922 0.3426; neighbours 1 S at 1.42 Å, 2 Rb at 2.93–3.03 Å
O ×6 at 0.5926 0.8642 0.9704; neighbours 1 S at 1.41 Å, 1 Rb at 2.82 Å
O ×6 at 0.5681 0.7334 0.7736; neighbours 1 S at 1.42 Å, 1 Rb at 3.01 Å
O ×6 at 0.6770 0.6554 0.4286; neighbours 1 S at 1.42 Å, 2 Rb at 3.02–3.66 Å
Volume 432.0 Å³ per formula unit, formation energy -4963 kJ/mol

RbSmS2O12
Space group P1 (No. 1), 64 atoms in the conventional cell
Cell: a = 6.446 Å, b = 8.495 Å, c = 18.058 Å, α = 90.00 °, β = 89.83 °, γ = 87.81 °
Rb: neighbours 12 O at 2.87–3.69 Å
Sm: neighbours 9 O at 2.30–2.75 Å
S: neighbours 4 O at 1.44–1.50 Å
O: neighbours 0 to 1 Sm at 2.30–2.75 Å, 0 to 2 Rb at 2.87–3.69 Å, 0 to 1 S at 1.44–1.50 Å, 0 to 2 O at 1.25–1.28 Å
Volume 247.0 Å³ per formula unit, formation energy -2301 kJ/mol